Relaxed crystal structures (computed, machine-learned potential, ±0.7 kcal/mol per atom)

Li5V3P8O29
Space group P1 (No. 1), 90 atoms in the conventional cell
Cell: a = 9.535 Å, b = 9.549 Å, c = 13.985 Å, α = 88.95 °, β = 88.05 °, γ = 60.79 °
Li: neighbours 3 to 5 O at 1.79–2.45 Å
V: neighbours 6 O at 1.74–2.04 Å
P: neighbours 4 O at 1.46–1.63 Å
O: neighbours 1 to 2 P at 1.46–1.63 Å, 0 to 2 Li at 1.79–2.45 Å, 0 to 1 V at 1.74–2.04 Å
Volume 555.4 Å³ per formula unit, formation energy −2570 kcal/mol

---

NaLaTaP3O12
Space group P1 (No. 1), 108 atoms in the conventional cell
Cell: a = 8.465 Å, b = 8.478 Å, c = 24.978 Å, α = 89.71 °, β = 89.48 °, γ = 60.95 °
Na: neighbours 5 to 6 O at 2.23–2.99 Å
La: neighbours 6 O at 2.31–2.45 Å
Ta: neighbours 6 O at 1.92–2.08 Å
P: neighbours 4 O at 1.49–1.59 Å
O: neighbours 1 P at 1.49–1.59 Å, 0 to 1 La at 2.31–2.45 Å, 0 to 1 Na at 2.23–2.99 Å, 0 to 1 Ta at 1.92–2.08 Å
Volume 261.2 Å³ per formula unit, formation energy −1186 kcal/mol

---

CaNdHfTiO6
Space group F-43m (No. 216), 40 atoms in the conventional cell
Cell: a = 7.951 Å
Ca ×4 at 0.5000 0.5000 0.5000; neighbours 12 O at 2.81 Å
Nd ×4 at 0.0000 0.0000 0.0000; neighbours 12 O at 2.81 Å
Hf ×4 at 0.2500 0.2500 0.2500; neighbours 6 O at 2.03 Å
Ti ×4 at 0.7500 0.2500 0.2500; neighbours 6 O at 1.94 Å
O ×24 at 0.5058 0.2500 0.2500; neighbours 1 Ti at 1.94 Å, 1 Hf at 2.03 Å, 2 Ca at 2.81 Å, 2 Nd at 2.81 Å
Volume 125.7 Å³ per formula unit, formation energy −789 kcal/mol